Cs2AgACl6 (Fm-3m), A = Al, In and Tl (computed, ±0.7 kcal/mol per atom)

compound	a (Å)	volume per formula unit (Å³)	A–Cl distance (Å)	formation energy from the elements (kcal/mol)
Cs2AgAlCl6	10.120	259.1	2.33	-430
Cs2AgInCl6	10.394	280.7	2.50	-390
Cs2AgTlCl6	10.460	286.1	2.56	-339

---

Crystal structures

Cs2AgScI6
Space group Fm-3m (No. 225), 40 atoms in the conventional cell
Cell: a = 11.670 Å
Cs ×8 at 0.7500 0.7500 0.2500
Sc ×4 at 0.0000 0.5000 0.0000
Ag ×4 at 0.0000 0.0000 0.0000
I ×24 at 0.7450 0.0000 0.0000
Volume 397.4 Å³ per formula unit, formation energy -316 kcal/mol
Same arrangement of atoms: K2CuInCl6, Rb2InAsBr6, K2TaNbO6, Eu2DyWO6

Cs2AgYI6
Space group Fm-3m (No. 225), 40 atoms in the conventional cell
Cell: a = 11.905 Å
Cs ×8 at 0.7500 0.7500 0.7500
Y ×4 at 0.5000 0.5000 0.5000
Ag ×4 at 0.0000 0.0000 0.0000
I ×24 at 0.2497 0.5000 0.5000
Volume 421.8 Å³ per formula unit, formation energy -334 kcal/mol
Same arrangement of atoms: K2NaRhF6, Na2LiInF6, Cs2LiPrCl6, K2InBiF6

Cs4Ag2MgNb2S8
Space group C2 (No. 5), 34 atoms in the conventional cell
Cell: a = 6.120 Å, b = 23.962 Å, c = 7.452 Å, β = 113.40 °
Cs ×2 at 0.0000 0.1947 0.0000
Cs ×2 at 0.5000 0.0552 0.0000
Cs ×2 at 0.5000 0.3034 0.5000
Cs ×2 at 0.0000 0.4322 0.5000
Mg ×2 at 0.5000 0.4994 0.5000
Nb ×2 at 0.5000 0.1231 0.5000
Nb ×2 at 0.0000 0.3766 0.0000
Ag ×2 at 0.5000 0.3832 0.0000
Ag ×2 at 0.0000 0.1341 0.5000
S ×4 at 0.3203 0.4336 0.2195
S ×4 at 0.3910 0.1787 0.7030
S ×4 at 0.8190 0.0596 0.6676
S ×4 at 0.8672 0.3219 0.1883
Volume 501.4 Å³ per formula unit, formation energy -418 kcal/mol

Cs4Ag4MgTi2S8
Space group P1 (No. 1), 19 atoms in the conventional cell
Cell: a = 6.228 Å, b = 6.729 Å, c = 13.046 Å, α = 84.95 °, β = 78.27 °, γ = 79.39 °
Cs ×1 at 0.7214 0.7411 0.9884
Cs ×1 at 0.9405 0.9496 0.3842
Cs ×1 at 0.2426 0.9421 0.6082
Cs ×1 at 0.2032 0.2098 0.0122
Mg ×1 at 0.7205 0.5233 0.4984
Ti ×1 at 0.5745 0.4822 0.7567
Ti ×1 at 0.3379 0.5105 0.2646
Ag ×1 at 0.0843 0.4719 0.7377
Ag ×1 at 0.6935 0.0478 0.7133
Ag ×1 at 0.8598 0.4876 0.2500
Ag ×1 at 0.5249 0.0099 0.2587
S ×1 at 0.7874 0.7111 0.6395
S ×1 at 0.4733 0.3345 0.6135
S ×1 at 0.4948 0.7101 0.3686
S ×1 at 0.6378 0.2968 0.1601
S ×1 at 0.2673 0.6641 0.8519
S ×1 at 0.0802 0.3796 0.4018
S ×1 at 0.1418 0.7043 0.1500
S ×1 at 0.8081 0.2405 0.8421
Volume 525.4 Å³ per formula unit, formation energy -451 kcal/mol

---

Cs4Ag4MgTi2S8 polymorphs (±3 kcal/mol)

A) P-42m, 497.0 Å³ per formula unit, energy above the lowest 0.0 kcal/mol; a = 5.989 Å, c = 13.857 Å
   Cs: 8 S at 3.50–3.73 Å
   Mg: 4 S at 2.54 Å
   Ti: 4 S at 2.29–2.57 Å
   Ag: 4 S at 2.55 Å
   S: 0 to 1 Mg at 2.54 Å, 2 Ag at 2.55 Å, 1 Ti at 2.29–2.57 Å, 4 Cs at 3.50–3.73 Å

B) P1, 525.4 Å³ per formula unit, energy above the lowest 28.5 kcal/mol; a = 6.228 Å, b = 6.729 Å, c = 13.046 Å, α = 85.0 °, β = 78.3 °, γ = 79.4 °
   Cs: 8 to 9 S at 3.21–4.51 Å
   Mg: 4 S at 2.38–2.52 Å
   Ti: 4 S at 2.27–2.45 Å
   Ag: 2 to 4 S at 2.36–2.74 Å
   S: 1 Ti at 2.27–2.45 Å, 1 to 2 Ag at 2.36–2.74 Å, 0 to 1 Mg at 2.38–2.52 Å, 3 to 5 Cs at 3.21–4.51 Å

C) Cmmm, 506.0 Å³ per formula unit, energy above the lowest 43.4 kcal/mol; a = 8.354 Å, b = 9.164 Å, c = 13.220 Å
   Cs: 8 S at 3.44–3.83 Å
   Mg: 4 S at 2.49 Å
   Ti: 4 S at 2.32–2.41 Å
   Ag: 4 S at 2.56–2.71 Å
   S: 1 Ti at 2.32–2.41 Å, 2 Ag at 2.56–2.71 Å, 4 Cs at 3.44–3.83 Å, 0 to 1 Mg at 2.49 Å

---

CsR2Ag3Te5 (Cmcm), R = Pr, Nd, Gd and Ho (±0.03 eV/atom)

| compound | a (Å) | b (Å) | c (Å) | R–Te distance (Å) | energy of formation (eV/atom) |
| --- | --- | --- | --- | --- | --- |
| CsPr2Ag3Te5 | 4.592 | 16.084 | 18.670 | 3.11 | −1.080 |
| CsNd2Ag3Te5 | 4.578 | 16.087 | 18.614 | 3.09 | −1.079 |
| CsGd2Ag3Te5 | 4.526 | 16.140 | 18.420 | 3.07 | −1.048 |
| CsHo2Ag3Te5 | 4.499 | 16.160 | 18.293 | 3.03 | −1.057 |

---

Crystal structure (±3 kJ/mol per atom)

CsAlSi5O12
Space group Cc (No. 9), 76 atoms in the conventional cell
Cell: a = 4.932 Å, b = 13.656 Å, c = 16.921 Å, β = 90.66 °
Cs ×4 at 0.5217 0.2965 0.7328
Al ×4 at 0.9003 0.0795 0.6577
Si ×4 at 0.8792 0.4816 0.5866
Si ×4 at 0.3936 0.0282 0.4128
Si ×4 at 0.0614 0.2644 0.5556
Si ×4 at 0.5588 0.2432 0.4497
Si ×4 at 0.4128 0.4270 0.3450
O ×4 at 0.6301 0.4849 0.6461
O ×4 at 0.1542 0.0090 0.3480
O ×4 at 0.0343 0.1909 0.6277
O ×4 at 0.5310 0.3264 0.3828
O ×4 at 0.3706 0.2650 0.5242
O ×4 at 0.8697 0.2389 0.4796
O ×4 at 0.8190 0.0921 0.7568
O ×4 at 0.6075 0.0601 0.6046
O ×4 at 0.1579 0.4624 0.3970
O ×4 at 0.2673 0.0007 0.4966
O ×4 at 0.9993 0.3710 0.5913
O ×4 at 0.4769 0.1424 0.4050
Volume 284.9 Å³ per formula unit, formation energy -5838 kJ/mol

---

CsMg6AlO8 polymorphs (±10 kJ/mol)

A) P1, 193.5 Å³ per formula unit, energy above the lowest 0.0 kJ/mol
   Cs: 6 O at 2.80–3.80 Å
   Mg: 5 to 6 O at 1.96–2.40 Å
   Al: 5 O at 1.83–2.08 Å
   O: 0 to 2 Al at 1.83–2.08 Å, 1 to 6 Mg at 1.96–2.40 Å, 0 to 2 Cs at 2.80–3.80 Å

B) Pm, 207.1 Å³ per formula unit, energy above the lowest 29.6 kJ/mol
   Cs: 14 O at 2.60–3.92 Å
   Mg: 4 O at 1.92–2.18 Å
   Al: 4 O at 1.73–1.83 Å
   O: 0 to 1 Al at 1.73–1.83 Å, 2 to 4 Mg at 1.92–2.18 Å, 1 to 2 Cs at 2.60–3.92 Å